# Crystal structures (calculated, machine-learned potential, ±1.2 kcal/mol per atom)

### MgErCd2
Space group Fm-3m (No. 225), 16 atoms in the conventional cell
Cell: a = 7.079 Å
Er ×4; neighbours 8 Cd at 3.07 Å, 6 Mg at 3.54 Å
Mg ×4; neighbours 8 Cd at 3.07 Å, 6 Er at 3.54 Å
Cd ×8; neighbours 4 Mg at 3.07 Å, 4 Er at 3.07 Å, 6 Cd at 3.54 Å
Volume 88.7 Å³ per formula unit, formation energy -28 kcal/mol
Same arrangement of atoms: LiCo2Si, TiTaFe2, Lu2RuAg, LiLu2Ru

### Li7Mn5O12
Space group P-1 (No. 2), 48 atoms in the conventional cell
Cell: a = 5.891 Å, b = 8.497 Å, c = 9.631 Å, α = 111.04 °, β = 93.99 °, γ = 109.65 °
Li ×1; neighbours 6 O at 2.01–2.14 Å
Li ×1; neighbours 6 O at 2.03–2.17 Å
Li ×2; neighbours 6 O at 2.01–2.21 Å
Li ×2; neighbours 6 O at 1.96–2.47 Å
Li ×2; neighbours 6 O at 2.02–2.38 Å
Li ×2; neighbours 6 O at 2.03–2.38 Å
Li ×2; neighbours 5 O at 1.96–2.13 Å
Li ×2; neighbours 6 O at 1.99–2.13 Å
Mn ×1; neighbours 6 O at 1.91–1.94 Å, 2 Mn at 2.80 Å
Mn ×1; neighbours 6 O at 1.90–1.93 Å, 2 Mn at 2.81 Å
Mn ×2; neighbours 6 O at 1.86–2.22 Å
Mn ×2; neighbours 6 O at 1.90–2.21 Å
Mn ×2; neighbours 6 O at 1.90–2.26 Å, 1 Mn at 2.80 Å
Mn ×2; neighbours 6 O at 1.88–1.99 Å, 1 Mn at 2.81 Å
O ×2; neighbours 2 Mn at 1.88–1.91 Å, 4 Li at 2.10–2.21 Å
O ×2; neighbours 2 Mn at 1.90 Å, 4 Li at 2.03–2.17 Å
O ×2; neighbours 2 Mn at 1.90–1.93 Å, 4 Li at 2.01–2.38 Å
O ×2; neighbours 2 Mn at 1.92–1.94 Å, 4 Li at 1.96–2.38 Å
O ×2; neighbours 3 Mn at 1.95–1.99 Å, 2 Li at 2.06–2.11 Å
O ×2; neighbours 3 Mn at 1.92–2.26 Å, 3 Li at 2.09–2.13 Å
O ×2; neighbours 3 Mn at 1.90–2.20 Å, 3 Li at 2.04–2.14 Å
O ×2; neighbours 3 Mn at 1.92–2.20 Å, 3 Li at 2.09–2.18 Å
O ×2; neighbours 3 Mn at 1.91–2.22 Å, 3 Li at 2.09–2.11 Å
O ×2; neighbours 3 Mn at 1.90–2.21 Å, 3 Li at 2.05–2.13 Å
O ×2; neighbours 2 Mn at 1.86–2.14 Å, 4 Li at 1.96–2.07 Å
O ×2; neighbours 2 Mn at 1.88–1.92 Å, 4 Li at 1.99–2.47 Å
Volume 206.9 Å³ per formula unit, formation energy -1205 kcal/mol

### Hf5Sb9
Space group P4/n (No. 85), 28 atoms in the conventional cell
Cell: a = 8.716 Å, c = 8.651 Å
Hf ×2; neighbours 9 Sb at 2.98–3.05 Å, 4 Hf at 3.89 Å
Hf ×8; neighbours 8 Sb at 2.88–3.18 Å, 4 Hf at 3.84–4.03 Å
Sb ×8; neighbours 4 Hf at 2.88–3.18 Å, 3 Sb at 2.99–3.02 Å
Sb ×8; neighbours 5 Hf at 2.91–3.04 Å
Sb ×2; neighbours 5 Hf at 2.93–3.05 Å
Volume 328.6 Å³ per formula unit, formation energy -191 kcal/mol

### ZnSn2O4
Space group Pnma (No. 62), 28 atoms in the conventional cell
Cell: a = 11.042 Å, b = 3.262 Å, c = 10.014 Å
Zn ×4; neighbours 2 O at 1.93–1.98 Å
Sn ×4; neighbours 6 O at 2.02–2.19 Å
Sn ×4; neighbours 5 O at 2.09–2.43 Å
O ×4; neighbours 3 Sn at 2.09 Å
O ×4; neighbours 1 Zn at 1.98 Å, 2 Sn at 2.04 Å
O ×4; neighbours 3 Sn at 2.04–2.19 Å
O ×4; neighbours 1 Zn at 1.93 Å, 3 Sn at 2.02–2.43 Å
Volume 90.2 Å³ per formula unit, formation energy -252 kcal/mol

### Ba2SmCrO6
Space group Fm-3m (No. 225), 40 atoms in the conventional cell
Cell: a = 8.271 Å
Ba ×8; neighbours 12 O at 2.93 Å
Sm ×4; neighbours 6 O at 2.25 Å
Cr ×4; neighbours 6 O at 1.88 Å
O ×24; neighbours 1 Cr at 1.88 Å, 1 Sm at 2.25 Å, 4 Ba at 2.93 Å
Volume 141.4 Å³ per formula unit, formation energy -665 kcal/mol
Same arrangement of atoms: LiSr2ReO6, K2NaTaI6, Na2CeWO6, Pb2GaVO6

### Hg3Ga2Cl8
Space group P2_1/c (No. 14), 52 atoms in the conventional cell
Cell: a = 7.078 Å, b = 14.808 Å, c = 14.104 Å, β = 99.30 °
Ga ×4; neighbours 4 Cl at 2.16–2.25 Å
Ga ×4; neighbours 4 Cl at 2.16–2.23 Å
Hg ×4; neighbours 2 Hg at 2.56 Å
Hg ×4; neighbours 3 Cl at 2.50–3.18 Å, 1 Hg at 2.56 Å
Hg ×4; neighbours 2 Cl at 2.54–3.16 Å, 1 Hg at 2.57 Å
Cl ×4; neighbours 1 Ga at 2.16 Å
Cl ×4; neighbours 1 Ga at 2.18 Å
Cl ×4; neighbours 1 Ga at 2.25 Å, 1 Hg at 2.50 Å
Cl ×4; neighbours 1 Ga at 2.16 Å, 1 Hg at 3.17 Å
Cl ×4; neighbours 1 Ga at 2.16 Å, 1 Hg at 3.18 Å
Cl ×4; neighbours 1 Ga at 2.23 Å, 1 Hg at 2.54 Å
Cl ×4; neighbours 1 Ga at 2.16 Å, 1 Hg at 3.16 Å
Cl ×4; neighbours 1 Ga at 2.17 Å
Volume 364.7 Å³ per formula unit, formation energy -322 kcal/mol